Crystal structures (computed, ±0.05 eV per atom)

### GaH
Space group P6/mmm (No. 191), 2 atoms in the conventional cell
Cell: a = 2.726 Å, c = 3.491 Å
Ga ×1 at 0.0000 0.0000 0.5000
H ×1 at 0.0000 0.0000 0.0000
Volume 22.5 Å³ per formula unit, formation energy 0.49 eV per formula unit

### KGaH4
Space group Pnma (No. 62), 24 atoms in the conventional cell
Cell: a = 8.832 Å, b = 5.473 Å, c = 7.140 Å
K ×4 at 0.1788 0.7500 0.3360
Ga ×4 at 0.5670 0.7500 0.6886
H ×4 at 0.4058 0.7500 0.5917
H ×4 at 0.7030 0.7500 0.5430
H ×8 at 0.4166 0.4850 0.1801
Volume 86.3 Å³ per formula unit, formation energy -1.33 eV per formula unit

### KMnGa2H4P3O14
Space group C2/c (No. 15), 100 atoms in the conventional cell
Cell: a = 13.493 Å, b = 10.074 Å, c = 8.836 Å, β = 107.57 °
K ×4 at 0.5000 0.6385 0.7500
Mn ×4 at 0.5000 0.2821 0.7500
Ga ×8 at 0.6696 0.0740 0.5679
P ×4 at 0.5000 0.9965 0.7500
P ×8 at 0.7876 0.1257 0.3194
H ×8 at 0.3573 0.2337 0.4416
H ×8 at 0.8509 0.8824 0.4872
O ×8 at 0.5698 0.0937 0.6943
O ×8 at 0.5597 0.0967 0.3828
O ×8 at 0.7708 0.0431 0.4556
O ×8 at 0.7037 0.9088 0.6609
O ×8 at 0.7341 0.2270 0.6595
O ×8 at 0.1046 0.9041 0.6892
O ×8 at 0.3988 0.3079 0.4983
Volume 286.2 Å³ per formula unit, formation energy -54.87 eV per formula unit